## Crystal structures (computed, from a machine-learned potential, ±0.05 eV/atom)

### CdSb3
Space group P6_3/mmc (No. 194), 8 atoms in the conventional cell
Cell: a = 6.609 Å, c = 5.390 Å
Cd ×2; neighbours 12 Sb at 3.26–3.31 Å
Sb ×6; neighbours 2 Sb at 3.17 Å, 4 Cd at 3.26–3.31 Å
Volume 101.9 Å³ per formula unit, formation energy 0.230 eV/atom

### CdSb
Space group Pmmm (No. 47), 2 atoms in the conventional cell
Cell: a = 3.034 Å, b = 3.181 Å, c = 5.331 Å
Cd ×1; neighbours 4 Cd at 3.03–3.18 Å, 4 Sb at 3.10 Å
Sb ×1; neighbours 4 Sb at 3.03–3.18 Å, 4 Cd at 3.10 Å
Volume 51.5 Å³ per formula unit, formation energy 0.137 eV/atom

### Sm2CdSb3
Space group Cm (No. 8), 12 atoms in the conventional cell
Cell: a = 23.934 Å, b = 4.161 Å, c = 3.385 Å, β = 97.95 °
Sm ×2; neighbours 8 Sb at 3.25–3.36 Å, 5 Sm at 3.38–4.16 Å, 2 Cd at 4.11 Å
Sm ×2; neighbours 8 Sb at 3.22–3.35 Å, 5 Sm at 3.38–4.16 Å
Cd ×2; neighbours 4 Sb at 2.82–2.87 Å, 2 Cd at 3.38 Å, 2 Sm at 4.11 Å
Sb ×2; neighbours 2 Cd at 2.87 Å, 4 Sm at 3.22 Å
Sb ×2; neighbours 2 Cd at 2.82 Å, 4 Sm at 3.25 Å
Sb ×2; neighbours 8 Sm at 3.33–3.36 Å
Volume 166.9 Å³ per formula unit, formation energy -0.733 eV/atom

### Sm2CdSb4
Space group P-4m2 (No. 115), 7 atoms in the conventional cell
Cell: a = 4.267 Å, c = 10.632 Å
Sm ×2; neighbours 8 Sb at 3.17–3.28 Å, 2 Cd at 3.54 Å, 4 Sm at 4.27 Å
Cd ×1; neighbours 4 Sb at 2.82 Å, 4 Sm at 3.54 Å
Sb ×2; neighbours 2 Cd at 2.82 Å, 4 Sm at 3.17 Å
Sb ×1; neighbours 4 Sb at 3.02 Å, 4 Sm at 3.28 Å
Sb ×1; neighbours 4 Sb at 3.02 Å, 4 Sm at 3.28 Å
Volume 193.6 Å³ per formula unit, formation energy -0.844 eV/atom
Same arrangement of atoms: Nd2CdSb4